# Crystal structures (calculated, machine-learned potential, ±0.07 eV/atom)

ThAl4C4
Space group I4/m (No. 87), 18 atoms in the conventional cell
Cell: a = 8.204 Å, c = 3.316 Å
Th ×2 at 0.0000 0.0000 0.0000; neighbours 8 C at 2.74 Å, 12 Al at 3.29–3.32 Å, 2 Th at 3.32 Å
Al ×8 at 0.1796 0.6415 0.0000; neighbours 4 C at 1.97–2.10 Å, 2 Al at 2.69 Å, 3 Th at 3.29–3.32 Å
C ×8 at 0.0886 0.7486 0.5000; neighbours 4 Al at 1.97–2.10 Å, 2 Th at 2.74 Å
Volume 111.6 Å³ per formula unit, formation energy -0.369 eV/atom

Ca2SiO4
Space group C2/c (No. 15), 56 atoms in the conventional cell
Cell: a = 16.358 Å, b = 5.373 Å, c = 9.962 Å, β = 124.63 °
Ca ×8 at 0.1639 0.7378 0.0929; neighbours 7 O at 2.20–2.90 Å
Ca ×4 at 0.7500 0.2500 0.5000; neighbours 6 O at 2.28 Å
Ca ×4 at 0.0000 0.8605 0.2500; neighbours 6 O at 2.35–2.64 Å
Si ×8 at 0.3932 0.7891 0.2898; neighbours 4 O at 1.59–1.66 Å
O ×8 at 0.0048 0.1939 0.4065; neighbours 1 Si at 1.59 Å, 2 Ca at 2.20–2.35 Å
O ×8 at 0.1677 0.1069 0.3709; neighbours 1 Si at 1.64 Å, 4 Ca at 2.28–2.66 Å
O ×8 at 0.1711 0.2751 0.1287; neighbours 1 Si at 1.66 Å, 4 Ca at 2.28–2.90 Å
O ×8 at 0.8836 0.5790 0.2330; neighbours 1 Si at 1.63 Å, 3 Ca at 2.29–2.42 Å
Volume 90.1 Å³ per formula unit, formation energy -3.389 eV/atom

AgScCr2H4O10
Space group P-1 (No. 2), 18 atoms in the conventional cell
Cell: a = 5.567 Å, b = 6.068 Å, c = 7.313 Å, α = 110.21 °, β = 90.38 °, γ = 117.11 °
Sc ×1 at 0.0000 0.0000 0.0000; neighbours 6 O at 2.08–2.11 Å
Cr ×2 at 0.6307 0.2265 0.3144; neighbours 4 O at 1.61–1.71 Å
Ag ×1 at 0.0000 0.0000 0.5000; neighbours 4 O at 2.31–2.53 Å
H ×2 at 0.2459 0.4924 0.9633; neighbours 1 O at 0.97 Å
H ×2 at 0.7090 0.4429 0.8026; neighbours 1 O at 0.97 Å
O ×2 at 0.8271 0.0723 0.2509; neighbours 1 Cr at 1.71 Å, 1 Sc at 2.08 Å, 1 Ag at 2.31 Å
O ×2 at 0.3121 0.0236 0.1759; neighbours 1 Cr at 1.68 Å, 1 Sc at 2.08 Å
O ×2 at 0.7735 0.5045 0.2789; neighbours 1 Cr at 1.62 Å, 1 Ag at 2.53 Å
O ×2 at 0.6133 0.2925 0.5450; neighbours 1 Cr at 1.61 Å
O ×2 at 0.2218 0.4167 0.0639; neighbours 2 H at 0.97 Å, 1 Sc at 2.11 Å
Volume 202.3 Å³ per formula unit, formation energy -1.682 eV/atom

Li2VO3F
Space group P1 (No. 1), 14 atoms in the conventional cell
Cell: a = 4.968 Å, b = 5.118 Å, c = 5.655 Å, α = 91.86 °, β = 91.12 °, γ = 112.41 °
Li ×1 at 0.8135 0.4794 0.8761; neighbours 4 O at 1.94–2.13 Å, 1 F at 1.98 Å
Li ×1 at 0.7755 0.4904 0.3703; neighbours 2 F at 1.91–2.01 Å, 4 O at 2.01–2.27 Å
Li ×1 at 0.2679 0.5194 0.6024; neighbours 2 F at 1.96–2.03 Å, 4 O at 1.96–2.29 Å
Li ×1 at 0.2268 0.0185 0.3756; neighbours 2 F at 1.97–2.06 Å, 4 O at 1.98–2.30 Å
V ×1 at 0.6924 0.9245 0.1342; neighbours 5 O at 1.64–2.30 Å, 1 F at 2.10 Å
V ×1 at 0.2670 0.0702 0.8736; neighbours 5 O at 1.68–2.15 Å, 1 F at 2.07 Å
O ×1 at 0.9721 0.7880 0.1112; neighbours 2 V at 1.78–2.15 Å, 3 Li at 1.94–2.12 Å
O ×1 at 0.5190 0.2183 0.1191; neighbours 2 V at 1.79–2.00 Å, 3 Li at 2.01–2.13 Å
O ×1 at 0.4700 0.2473 0.6512; neighbours 1 V at 1.69 Å, 4 Li at 2.00–2.27 Å
O ×1 at 0.5093 0.7513 0.3570; neighbours 1 V at 1.64 Å, 3 Li at 1.96–2.30 Å
O ×1 at 0.4716 0.7786 0.8912; neighbours 2 V at 1.70–2.11 Å, 1 Li at 2.05 Å
O ×1 at 0.0241 0.2244 0.8899; neighbours 2 V at 1.68–2.30 Å, 2 Li at 1.96–2.29 Å
F ×1 at 0.9794 0.2404 0.3661; neighbours 3 Li at 1.91–2.03 Å, 1 V at 2.10 Å
F ×1 at 0.0268 0.7447 0.6352; neighbours 4 Li at 1.96–2.06 Å, 1 V at 2.07 Å
Volume 66.4 Å³ per formula unit, formation energy -2.578 eV/atom